## Relaxed crystal structures (calculated, ±0.7 kcal/mol per atom)

Bi8V3O22
Space group P1 (No. 1), 33 atoms in the conventional cell
Cell: a = 5.699 Å, b = 8.027 Å, c = 10.937 Å, α = 88.43 °, β = 85.50 °, γ = 73.91 °
V ×1 at 0.1602 0.9835 0.2626
V ×1 at 0.5282 0.0055 0.0101
V ×1 at 0.8400 0.0179 0.7393
Bi ×1 at 0.8901 0.3044 0.0205
Bi ×1 at 0.7365 0.3033 0.4887
Bi ×1 at 0.6796 0.6354 0.7613
Bi ×1 at 0.7483 0.6838 0.2627
Bi ×1 at 0.2438 0.3159 0.7460
Bi ×1 at 0.3138 0.3759 0.2453
Bi ×1 at 0.2341 0.6732 0.9887
Bi ×1 at 0.2576 0.6956 0.5157
O ×1 at 0.4903 0.5323 0.1321
O ×1 at 0.5760 0.5494 0.3980
O ×1 at 0.0663 0.2101 0.2740
O ×1 at 0.5064 0.7677 0.6223
O ×1 at 0.4837 0.8118 0.8971
O ×1 at 0.0735 0.0898 0.6843
O ×1 at 0.2677 0.9252 0.1085
O ×1 at 0.3816 0.8881 0.3579
O ×1 at 0.7684 0.8651 0.0612
O ×1 at 0.9172 0.4496 0.6487
O ×1 at 0.9333 0.4928 0.8860
O ×1 at 0.0434 0.4757 0.1217
O ×1 at 0.0743 0.5521 0.3596
O ×1 at 0.2246 0.1667 0.9208
O ×1 at 0.7234 0.0957 0.8862
O ×1 at 0.9231 0.9114 0.3094
O ×1 at 0.4930 0.1744 0.1081
O ×1 at 0.5291 0.2203 0.3589
O ×1 at 0.9374 0.7885 0.7395
O ×1 at 0.6085 0.1086 0.6473
O ×1 at 0.4060 0.4385 0.5932
O ×1 at 0.4406 0.4918 0.8442
Volume 479.2 Å³ per formula unit, formation energy -1080 kcal/mol

---

Bi4V2O11
Space group Cc (No. 9), 68 atoms in the conventional cell
Cell: a = 5.613 Å, b = 15.126 Å, c = 11.132 Å, β = 91.68 °
V ×4 at 0.0051 0.0001 0.0152
V ×4 at 0.9387 0.4998 0.2300
Bi ×4 at 0.0104 0.3381 0.9890
Bi ×4 at 0.4414 0.3250 0.2498
Bi ×4 at 0.9415 0.1754 0.2490
Bi ×4 at 0.0104 0.3376 0.4897
O ×4 at 0.8809 0.1034 0.9871
O ×4 at 0.1944 0.2509 0.1332
O ×4 at 0.6327 0.4992 0.1665
O ×4 at 0.0954 0.4995 0.1066
O ×4 at 0.6944 0.2500 0.1333
O ×4 at 0.5182 0.0988 0.2940
O ×4 at 0.2083 0.2472 0.3749
O ×4 at 0.0207 0.4016 0.2955
O ×4 at 0.7333 0.4997 0.4270
O ×4 at 0.7087 0.2527 0.3749
O ×4 at 0.8799 0.1026 0.4847
Volume 236.2 Å³ per formula unit, formation energy -679 kcal/mol

---

### BiWO2
Space group P1 (No. 1), 16 atoms in the conventional cell
Cell: a = 6.096 Å, b = 7.209 Å, c = 7.385 Å, α = 104.20 °, β = 105.68 °, γ = 105.22 °
Bi ×1 at 0.9692 0.5466 0.3757; neighbours 2 O at 2.38–2.84 Å
Bi ×1 at 0.4651 0.6556 0.3370; neighbours 1 O at 2.87 Å
Bi ×1 at 0.3175 0.5518 0.8939; neighbours 1 W at 2.85 Å
Bi ×1 at 0.6116 0.0974 0.3834; neighbours 2 O at 2.47–2.62 Å
W ×1 at 0.1998 0.1113 0.8581; neighbours 5 O at 1.83–2.07 Å
W ×1 at 0.7608 0.2335 0.9620; neighbours 4 O at 2.01–2.16 Å, 2 W at 2.59–2.77 Å
W ×1 at 0.9977 0.0744 0.2275; neighbours 4 O at 1.73–2.12 Å, 1 W at 2.77 Å
W ×1 at 0.8916 0.6024 0.9553; neighbours 3 O at 1.73–2.14 Å, 1 W at 2.59 Å, 1 Bi at 2.85 Å
O ×1 at 0.1096 0.2594 0.0896; neighbours 3 W at 1.96–2.07 Å, 1 Bi at 2.87 Å
O ×1 at 0.8805 0.1004 0.7278; neighbours 2 W at 1.90–2.16 Å, 1 Bi at 2.62 Å
O ×1 at 0.1726 0.2527 0.4639; neighbours 1 W at 1.73 Å, 1 Bi at 2.84 Å
O ×1 at 0.4142 0.0902 0.7282; neighbours 2 W at 1.83–2.13 Å
O ×1 at 0.7146 0.5188 0.7050; neighbours 1 W at 1.73 Å
O ×1 at 0.5010 0.1974 0.0834; neighbours 2 W at 1.94–2.01 Å, 1 Bi at 2.47 Å
O ×1 at 0.9215 0.7960 0.2240; neighbours 2 W at 1.93–2.06 Å, 1 Bi at 2.38 Å
O ×1 at 0.0727 0.9121 0.9850; neighbours 3 W at 2.00–2.14 Å
Volume 70.9 Å³ per formula unit, formation energy −92 kcal/mol

### Bi2W2O9
Space group Pbcn (No. 60), 52 atoms in the conventional cell
Cell: a = 23.573 Å, b = 5.411 Å, c = 5.423 Å
Bi ×8 at 0.6961 0.7719 0.1393; neighbours 6 O at 2.17–2.51 Å
W ×8 at 0.0769 0.2440 0.8375; neighbours 6 O at 1.76–2.16 Å
O ×8 at 0.8473 0.6836 0.2242; neighbours 1 W at 1.86 Å, 2 Bi at 2.49 Å
O ×8 at 0.0883 0.9637 0.0054; neighbours 2 W at 1.79–2.14 Å
O ×8 at 0.2499 0.5117 0.5807; neighbours 4 Bi at 2.17–2.51 Å
O ×4 at 0.5000 0.6914 0.7500; neighbours 2 W at 1.90 Å
O ×8 at 0.0661 0.4540 0.0815; neighbours 2 W at 1.76–2.16 Å
Volume 172.9 Å³ per formula unit, formation energy −565 kcal/mol

### Bi6W4O21
Space group P1 (No. 1), 31 atoms in the conventional cell
Cell: a = 4.935 Å, b = 5.064 Å, c = 18.302 Å, α = 95.94 °, β = 92.76 °, γ = 95.78 °
Bi ×1 at 0.4751 0.4579 0.9199; neighbours 5 O at 2.09–2.90 Å
Bi ×1 at 0.4921 0.5401 0.6971; neighbours 6 O at 2.02–2.79 Å
Bi ×1 at 0.8900 0.0389 0.4037; neighbours 6 O at 2.07–2.77 Å
Bi ×1 at 0.9296 0.0929 0.6005; neighbours 6 O at 2.12–2.75 Å
Bi ×1 at 0.6576 0.3274 0.1021; neighbours 6 O at 2.11–2.52 Å
Bi ×1 at 0.4265 0.4588 0.3239; neighbours 5 O at 2.03–2.83 Å
W ×1 at 0.9518 0.0657 0.7876; neighbours 5 O at 1.76–2.19 Å
W ×1 at 0.1026 0.9229 0.0234; neighbours 6 O at 1.77–2.29 Å
W ×1 at 0.4116 0.5563 0.5089; neighbours 6 O at 1.78–2.15 Å
W ×1 at 0.1925 0.8605 0.1996; neighbours 5 O at 1.74–2.26 Å
O ×1 at 0.0868 0.2906 0.8697; neighbours 1 W at 1.84 Å, 1 Bi at 2.14 Å
O ×1 at 0.8843 0.6236 0.0217; neighbours 1 W at 1.77 Å, 2 Bi at 2.44–2.69 Å
O ×1 at 0.7392 0.7906 0.5205; neighbours 1 W at 1.90 Å, 2 Bi at 2.12–2.69 Å
O ×1 at 0.5850 0.3294 0.5890; neighbours 1 W at 2.15 Å, 2 Bi at 2.19–2.24 Å
O ×1 at 0.7701 0.8503 0.6843; neighbours 2 Bi at 2.02–2.19 Å, 1 W at 2.19 Å
O ×1 at 0.9745 0.7769 0.2678; neighbours 1 W at 1.74 Å, 1 Bi at 2.77 Å
O ×1 at 0.7345 0.8244 0.8266; neighbours 1 W at 1.77 Å, 2 Bi at 2.79–2.90 Å
O ×1 at 0.2813 0.7229 0.4354; neighbours 1 W at 1.79 Å, 2 Bi at 2.50–2.71 Å
O ×1 at 0.8398 0.1244 0.0022; neighbours 1 W at 1.78 Å, 1 Bi at 2.27 Å
O ×1 at 0.5808 0.3164 0.4243; neighbours 1 W at 2.12 Å, 2 Bi at 2.17–2.20 Å
O ×1 at 0.2887 0.8224 0.9428; neighbours 1 W at 1.83 Å, 1 Bi at 2.16 Å
O ×1 at 0.2562 0.6992 0.5875; neighbours 1 W at 1.78 Å, 2 Bi at 2.52–2.69 Å
O ×1 at 0.3470 0.3302 0.0190; neighbours 2 Bi at 2.09–2.11 Å, 1 W at 2.29 Å
O ×1 at 0.8374 0.3373 0.7370; neighbours 1 W at 1.85 Å, 2 Bi at 2.21–2.75 Å
O ×1 at 0.4033 0.9429 0.0963; neighbours 2 W at 1.93–2.26 Å, 1 Bi at 2.20 Å
O ×1 at 0.2568 0.9646 0.7535; neighbours 1 W at 1.76 Å, 1 Bi at 2.68 Å
O ×1 at 0.4657 0.0840 0.2506; neighbours 1 W at 1.82 Å, 1 Bi at 2.24 Å
O ×1 at 0.0357 0.3029 0.3319; neighbours 2 Bi at 2.03–2.07 Å
O ×1 at 0.1194 0.2523 0.4944; neighbours 1 W at 1.99 Å, 2 Bi at 2.10–2.38 Å
O ×1 at 0.9501 0.9877 0.1351; neighbours 2 W at 1.85–2.22 Å, 1 Bi at 2.46 Å
O ×1 at 0.3020 0.5375 0.1758; neighbours 1 W at 1.79 Å, 2 Bi at 2.52–2.83 Å
Volume 451.8 Å³ per formula unit, formation energy −1198 kcal/mol